## Crystal structures (calculated, ±4 kJ/mol per atom)

LaCoTe
Space group F-43m (No. 216), 12 atoms in the conventional cell
Cell: a = 6.500 Å
La ×4 at 0.7500 0.2500 0.7500
Co ×4 at 0.5000 0.5000 0.5000
Te ×4 at 0.2500 0.2500 0.7500
Volume 68.7 Å³ per formula unit, formation energy -227 kJ/mol
Same arrangement of atoms: DyNiSb, ZrCrFe, LuNiBi, TbNiBi

---

Na14Y6Ta2Si9S3O48
Space group P1 (No. 1), 246 atoms in the conventional cell
Cell: a = 9.101 Å, b = 15.846 Å, c = 22.104 Å, α = 90.28 °, β = 90.07 °, γ = 90.16 °
Na: neighbours 5 to 9 O at 2.20–3.04 Å
Y: neighbours 6 to 8 O at 2.11–3.16 Å
Ta: neighbours 6 O at 1.84–2.28 Å
Si: neighbours 4 O at 1.59–1.74 Å
S: neighbours 4 O at 1.45–1.49 Å
O: neighbours 0 to 1 S at 1.45–1.49 Å, 0 to 2 Y at 2.11–3.16 Å, 0 to 4 Na at 2.20–3.04 Å, 0 to 1 Si at 1.59–1.74 Å, 0 to 1 Ta at 1.84–2.28 Å
Volume 1062.5 Å³ per formula unit, formation energy -22710 kJ/mol

---

BaUPO6F
Space group P2_1/c (No. 14), 40 atoms in the conventional cell
Cell: a = 6.656 Å, b = 8.243 Å, c = 10.782 Å, β = 92.23 °
Ba ×4 at 0.3384 0.2666 0.5080
U ×4 at 0.8923 0.3821 0.7631
P ×4 at 0.4083 0.5346 0.7672
O ×4 at 0.3507 0.7045 0.8134
O ×4 at 0.5923 0.4809 0.8498
O ×4 at 0.2382 0.4127 0.7917
O ×4 at 0.4546 0.5357 0.6314
O ×4 at 0.8852 0.4734 0.6126
O ×4 at 0.9209 0.2894 0.9123
F ×4 at 0.9416 0.6554 0.8250
Volume 147.8 Å³ per formula unit, formation energy -3186 kJ/mol